# Crystal structures (computed, ±0.05 eV per atom)

### DyUTe4
Space group Imm2 (No. 44), 12 atoms in the conventional cell
Cell: a = 4.172 Å, b = 6.068 Å, c = 14.060 Å
Dy ×2 at 0.5000 0.5000 0.3606; neighbours 8 Te at 3.03–3.24 Å, 5 U at 3.89–4.84 Å, 2 Dy at 4.17 Å
U ×2 at 0.0000 0.0000 0.1372; neighbours 8 Te at 3.06–3.21 Å, 5 Dy at 3.89–4.84 Å, 2 U at 4.17 Å
Te ×2 at 0.5000 0.0000 0.2964; neighbours 2 U at 3.06 Å, 2 Dy at 3.17 Å
Te ×2 at 0.0000 0.5000 0.2045; neighbours 2 Dy at 3.03 Å, 2 U at 3.18 Å
Te ×4 at 0.5000 0.7505 0.0006; neighbours 2 Te at 3.03 Å, 2 U at 3.21 Å, 2 Dy at 3.24 Å
Volume 178.0 Å³ per formula unit, formation energy -7.55 eV per formula unit

### Li3Mn2TiO6
Space group Cm (No. 8), 24 atoms in the conventional cell
Cell: a = 13.436 Å, b = 2.905 Å, c = 5.878 Å, β = 101.76 °
Li ×2 at 0.8292 0.5000 0.1607; neighbours 6 O at 2.14–2.23 Å
Li ×2 at 0.9920 0.0000 0.4923; neighbours 5 O at 2.01–2.18 Å
Li ×2 at 0.6707 0.0000 0.8505; neighbours 6 O at 1.98–2.38 Å
Ti ×2 at 0.8254 0.5000 0.6685; neighbours 6 O at 1.83–2.16 Å
Mn ×2 at 0.6642 0.0000 0.3197; neighbours 6 O at 2.04–2.33 Å
Mn ×2 at 0.5040 0.5000 0.9994; neighbours 6 O at 1.97–2.25 Å
O ×2 at 0.9896 0.5000 0.7675; neighbours 2 Mn at 1.97 Å, 1 Ti at 2.16 Å, 3 Li at 2.18–2.38 Å
O ×2 at 0.6866 0.5000 0.5963; neighbours 1 Ti at 1.83 Å, 2 Li at 2.13 Å, 2 Mn at 2.16 Å
O ×2 at 0.6666 0.5000 0.0761; neighbours 3 Li at 1.98–2.14 Å, 3 Mn at 2.04–2.14 Å
O ×2 at 0.9985 0.5000 0.2229; neighbours 3 Mn at 1.97–2.18 Å, 3 Li at 2.16–2.23 Å
O ×2 at 0.8398 0.0000 0.4499; neighbours 2 Ti at 1.98 Å, 3 Li at 2.01–2.22 Å, 1 Mn at 2.33 Å
O ×2 at 0.8336 0.0000 0.8961; neighbours 2 Ti at 1.96 Å, 3 Li at 2.14 Å, 1 Mn at 2.25 Å
Volume 112.3 Å³ per formula unit, formation energy -29.42 eV per formula unit

### KFeCl4
Space group Pnna (No. 52), 24 atoms in the conventional cell
Cell: a = 7.253 Å, b = 9.676 Å, c = 9.522 Å
K ×4 at 0.1805 0.7500 0.7500; neighbours 8 Cl at 3.17–3.23 Å
Fe ×4 at 0.2500 0.0000 0.3154; neighbours 4 Cl at 2.20 Å
Cl ×8 at 0.1707 0.3205 0.0545; neighbours 1 Fe at 2.21 Å, 2 K at 3.17–3.23 Å
Cl ×8 at 0.0078 0.5427 0.3162; neighbours 1 Fe at 2.20 Å, 2 K at 3.17–3.21 Å
Volume 167.1 Å³ per formula unit, formation energy -9.10 eV per formula unit

### Na6ZnTi3Si4S2O24
Space group P1 (No. 1), 120 atoms in the conventional cell
Cell: a = 8.794 Å, b = 8.810 Å, c = 21.635 Å, α = 89.86 °, β = 89.69 °, γ = 60.25 °
Na: neighbours 6 to 8 O at 2.24–3.05 Å
Ti: neighbours 6 O at 1.78–2.41 Å
Zn: neighbours 4 to 6 O at 1.92–2.30 Å
Si: neighbours 4 O at 1.57–1.68 Å
S: neighbours 4 O at 1.44–1.50 Å
O: neighbours 0 to 1 S at 1.44–1.50 Å, 0 to 1 Zn at 1.92–2.30 Å, 0 to 3 Na at 2.24–3.05 Å, 0 to 1 Si at 1.57–1.68 Å, 0 to 1 Ti at 1.78–2.41 Å
Volume 485.1 Å³ per formula unit, formation energy -103.38 eV per formula unit

### GaBiO3
Space group Cm (No. 8), 10 atoms in the conventional cell
Cell: a = 5.605 Å, b = 5.514 Å, c = 3.967 Å, β = 91.45 °
Ga ×2 at 0.5096 0.0000 0.4876; neighbours 6 O at 1.90–2.11 Å
Bi ×2 at 0.0781 0.0000 0.9190; neighbours 9 O at 2.17–2.89 Å
O ×4 at 0.7260 0.7361 0.5404; neighbours 2 Ga at 1.90–2.07 Å, 3 Bi at 2.17–2.89 Å
O ×2 at 0.4619 0.0000 0.0123; neighbours 2 Ga at 1.90–2.11 Å, 3 Bi at 2.17–2.86 Å
Volume 61.3 Å³ per formula unit, formation energy -8.39 eV per formula unit

### Li2MnSi2O6
Space group C2/c (No. 15), 44 atoms in the conventional cell
Cell: a = 5.790 Å, b = 9.744 Å, c = 9.198 Å, β = 91.26 °
Li ×8 at 0.0593 0.3503 0.3812; neighbours 3 O at 1.91–2.00 Å
Mn ×4 at 0.0000 0.7487 0.2500; neighbours 4 O at 2.04–2.07 Å
Si ×8 at 0.3324 0.5333 0.1330; neighbours 4 O at 1.60–1.66 Å
O ×8 at 0.2434 0.3921 0.2050; neighbours 1 Si at 1.62 Å, 2 Li at 1.95–2.00 Å, 1 Mn at 2.07 Å
O ×8 at 0.1264 0.6342 0.0843; neighbours 1 Si at 1.60 Å, 1 Li at 1.91 Å, 1 Mn at 2.04 Å
O ×4 at 0.0000 0.1185 0.2500; neighbours 2 Si at 1.66 Å
O ×4 at 0.5000 0.5000 0.0000; neighbours 2 Si at 1.61 Å
Volume 129.7 Å³ per formula unit, formation energy -30.53 eV per formula unit

### Zr5AlSb3
Space group P6_3/mcm (No. 193), 18 atoms in the conventional cell
Cell: a = 8.606 Å, c = 5.808 Å
Zr ×6 at 0.7285 0.0000 0.2500; neighbours 2 Al at 2.75 Å, 5 Sb at 2.94–3.07 Å, 10 Zr at 3.49–4.05 Å
Zr ×4 at 0.3333 0.6667 0.5000; neighbours 8 Zr at 2.90–3.49 Å, 6 Sb at 3.04 Å
Al ×2 at 0.0000 0.0000 0.5000; neighbours 6 Zr at 2.75 Å, 2 Al at 2.90 Å
Sb ×6 at 0.3868 0.0000 0.2500; neighbours 9 Zr at 2.94–3.07 Å
Volume 186.2 Å³ per formula unit, formation energy -7.62 eV per formula unit

### CeNi4Cd
Space group F-43m (No. 216), 24 atoms in the conventional cell
Cell: a = 7.038 Å
Ce ×4 at 0.0000 0.0000 0.0000; neighbours 12 Ni at 2.92 Å, 4 Cd at 3.05 Å, 12 Ce at 4.98 Å
Cd ×4 at 0.7500 0.7500 0.2500; neighbours 12 Ni at 2.92 Å, 4 Ce at 3.05 Å
Ni ×16 at 0.1239 0.8761 0.3761; neighbours 6 Ni at 2.47–2.51 Å, 3 Cd at 2.92 Å, 3 Ce at 2.92 Å
Volume 87.1 Å³ per formula unit, formation energy -2.32 eV per formula unit

---

# Crystal structures (±0.03 eV per atom)

CoCu3Cr8Se16
Space group P-4m2 (No. 115), 28 atoms in the conventional cell
Cell: a = 7.304 Å, c = 10.330 Å
Cr ×4; neighbours 6 Se at 2.49–2.52 Å
Cr ×4; neighbours 6 Se at 2.49–2.52 Å
Co ×1; neighbours 4 Se at 2.37 Å
Cu ×1; neighbours 4 Se at 2.37 Å
Cu ×2; neighbours 4 Se at 2.37 Å
Se ×4; neighbours 1 Co at 2.37 Å, 3 Cr at 2.52 Å
Se ×4; neighbours 1 Cu at 2.37 Å, 3 Cr at 2.51 Å
Se ×4; neighbours 1 Cu at 2.37 Å, 3 Cr at 2.49–2.51 Å
Se ×4; neighbours 1 Cu at 2.37 Å, 3 Cr at 2.49–2.51 Å
Volume 551.1 Å³ per formula unit, formation energy -17.38 eV per formula unit
Same arrangement of atoms: MgCr8Fe3O16, Zn3CoFe8O16

---

Mg2CuIrO6
Space group P2_1/c (No. 14), 20 atoms in the conventional cell
Cell: a = 4.803 Å, b = 5.041 Å, c = 9.551 Å, β = 118.09 °
Mg ×4; neighbours 6 O at 2.00–2.28 Å
Cu ×2; neighbours 4 O at 1.83–1.89 Å
Ir ×2; neighbours 6 O at 1.89–2.01 Å
O ×4; neighbours 1 Ir at 1.89 Å, 2 Mg at 2.00–2.08 Å
O ×4; neighbours 1 Cu at 1.83 Å, 1 Ir at 1.95 Å, 2 Mg at 2.11–2.28 Å
O ×4; neighbours 1 Cu at 1.89 Å, 1 Ir at 2.01 Å, 2 Mg at 2.04–2.09 Å
Volume 102.0 Å³ per formula unit, formation energy -15.81 eV per formula unit

---

Tm2TeO2
Space group P-3m1 (No. 164), 5 atoms in the conventional cell
Cell: a = 3.837 Å, c = 7.071 Å
Tm ×2; neighbours 4 O at 2.23–2.28 Å, 3 Te at 3.09 Å
Te ×1; neighbours 6 Tm at 3.09 Å
O ×2; neighbours 4 Tm at 2.23–2.28 Å
Volume 90.2 Å³ per formula unit, formation energy -15.86 eV per formula unit
Same arrangement of atoms: V2N2S, Mg2InN2, Ho2TeO2, Hf2N2S

---

BaC2O6
Space group P2_1/c (No. 14), 36 atoms in the conventional cell
Cell: a = 7.553 Å, b = 10.983 Å, c = 7.253 Å, β = 106.43 °
Ba ×4; neighbours 9 O at 2.66–3.21 Å
C ×4; neighbours 2 O at 1.25 Å, 1 C at 1.57 Å
C ×4; neighbours 2 O at 1.24–1.26 Å, 1 C at 1.57 Å
O ×4; neighbours 1 C at 1.26 Å, 2 Ba at 2.68–2.70 Å
O ×4; neighbours 1 C at 1.24 Å, 1 Ba at 2.66 Å
O ×4; neighbours 1 C at 1.25 Å, 2 Ba at 2.83 Å
O ×4; neighbours 1 O at 1.20 Å, 2 Ba at 3.17–3.21 Å
O ×4; neighbours 1 C at 1.26 Å, 2 Ba at 2.74–2.80 Å
O ×4; neighbours 1 O at 1.20 Å
Volume 144.3 Å³ per formula unit, formation energy -13.61 eV per formula unit

---

Mn2VO4
Space group P1 (No. 1), 70 atoms in the conventional cell
Cell: a = 6.040 Å, b = 6.062 Å, c = 25.040 Å, α = 90.05 °, β = 96.88 °, γ = 119.77 °
Mn: neighbours 4 to 6 O at 1.97–2.23 Å
V: neighbours 4 to 6 O at 1.77–2.23 Å
O: neighbours 0 to 3 V at 1.77–2.23 Å, 1 to 4 Mn at 1.97–2.23 Å
Volume 78.8 Å³ per formula unit, formation energy -15.73 eV per formula unit

---

MgZnBr4O7
Space group P2_1/c (No. 14), 52 atoms in the conventional cell
Cell: a = 6.677 Å, b = 13.551 Å, c = 10.516 Å, β = 104.44 °
Mg ×2; neighbours 6 O at 1.99–2.19 Å
Mg ×2; neighbours 4 O at 2.02–2.11 Å, 2 Br at 2.80 Å
Zn ×4; neighbours 3 O at 1.94–2.05 Å, 1 Br at 2.36 Å
Br ×4; neighbours 1 O at 1.73 Å
Br ×4; neighbours 2 O at 1.70–1.76 Å
Br ×4; neighbours 1 Zn at 2.36 Å, 1 Mg at 2.80 Å
Br ×4; neighbours 1 O at 1.85 Å
O ×4; neighbours 1 Br at 1.73 Å, 1 Mg at 1.99 Å
O ×4; neighbours 1 Br at 1.85 Å, 1 Zn at 1.94 Å, 1 Mg at 2.16 Å
O ×4; neighbours 1 O at 1.30 Å, 1 Mg at 2.19 Å
O ×4; neighbours 1 Br at 1.70 Å, 1 Mg at 2.02 Å
O ×4; neighbours 1 Br at 1.76 Å, 1 Zn at 2.00 Å
O ×4; neighbours 1 O at 1.40 Å, 1 Zn at 2.05 Å, 1 Mg at 2.11 Å
O ×4; neighbours 2 O at 1.30–1.40 Å
Volume 230.4 Å³ per formula unit, formation energy -5.91 eV per formula unit